## Relaxed crystal structures (calculated, from a machine-learned potential, ±1.2 kcal/mol per atom)

Ce8Pd24Al
Space group Pm-3m (No. 221), 33 atoms in the conventional cell
Cell: a = 8.364 Å
Ce ×8 at 0.7518 0.7518 0.7518; neighbours 12 Pd at 2.94–3.00 Å, 1 Al at 3.65 Å, 6 Ce at 4.15–4.21 Å
Al ×1 at 0.5000 0.5000 0.5000; neighbours 6 Pd at 2.43 Å, 8 Ce at 3.65 Å
Pd ×12 at 0.7601 0.0000 0.5000; neighbours 8 Pd at 2.79–3.08 Å, 4 Ce at 2.96 Å
Pd ×6 at 0.7532 0.0000 0.0000; neighbours 8 Pd at 2.92 Å, 4 Ce at 2.94 Å
Pd ×6 at 0.7911 0.5000 0.5000; neighbours 1 Al at 2.43 Å, 8 Pd at 2.79–3.44 Å, 4 Ce at 3.00 Å
Volume 585.1 Å³ per formula unit, formation energy -693 kcal/mol

CH3AsF6S3
Space group P-1 (No. 2), 84 atoms in the conventional cell
Cell: a = 7.960 Å, b = 11.357 Å, c = 14.806 Å, α = 107.16 °, β = 98.47 °, γ = 105.12 °
As ×1 at 0.0000 0.5000 0.0000; neighbours 6 F at 1.72 Å
As ×2 at 0.3497 0.8078 0.6912; neighbours 6 F at 1.72 Å
As ×1 at 0.0000 0.0000 0.0000; neighbours 6 F at 1.72 Å
As ×2 at 0.3401 0.2926 0.6471; neighbours 6 F at 1.72 Å
H ×2 at 0.9816 0.5293 0.2575; neighbours 1 S at 1.35 Å
H ×2 at 0.1444 0.8292 0.1669; neighbours 1 S at 1.35 Å
H ×2 at 0.3109 0.7741 0.9016; neighbours 1 S at 1.35 Å
H ×2 at 0.3481 0.8398 0.4324; neighbours 1 S at 1.35 Å
H ×2 at 0.0670 0.0716 0.3998; neighbours 1 S at 1.35 Å
H ×2 at 0.2513 0.5072 0.4966; neighbours 1 S at 1.34 Å
H ×2 at 0.2410 0.2723 0.2373; neighbours 1 S at 1.35 Å
H ×2 at 0.3687 0.1209 0.8385; neighbours 1 S at 1.35 Å
H ×2 at 0.6364 0.5739 0.9450; neighbours 1 S at 1.35 Å
C ×2 at 0.1884 0.9148 0.3327; neighbours 3 S at 1.70 Å
C ×2 at 0.1589 0.4370 0.3303; neighbours 3 S at 1.70 Å
C ×2 at 0.4809 0.2627 0.9955; neighbours 3 S at 1.69 Å
S ×2 at 0.0570 0.5534 0.3513; neighbours 1 H at 1.35 Å, 1 C at 1.70 Å
S ×2 at 0.2608 0.9281 0.4501; neighbours 1 H at 1.35 Å, 1 C at 1.70 Å
S ×2 at 0.3904 0.8335 0.9973; neighbours 1 H at 1.35 Å, 1 C at 1.70 Å
S ×2 at 0.2341 0.8063 0.2411; neighbours 1 H at 1.35 Å, 1 C at 1.70 Å
S ×2 at 0.1394 0.3421 0.2144; neighbours 1 H at 1.35 Å, 1 C at 1.70 Å
S ×2 at 0.0660 0.0082 0.3071; neighbours 1 H at 1.35 Å, 1 C at 1.70 Å
S ×2 at 0.3360 0.2295 0.8883; neighbours 1 H at 1.35 Å, 1 C at 1.69 Å
S ×2 at 0.2739 0.4120 0.4249; neighbours 1 H at 1.34 Å, 1 C at 1.70 Å
S ×2 at 0.4982 0.6055 0.9060; neighbours 1 H at 1.35 Å, 1 C at 1.70 Å
F ×2 at 0.1363 0.9463 0.9284; neighbours 1 As at 1.73 Å
F ×2 at 0.0696 0.5196 0.8986; neighbours 1 As at 1.73 Å
F ×2 at 0.0482 0.3563 0.9763; neighbours 1 As at 1.72 Å
F ×2 at 0.1456 0.8343 0.6760; neighbours 1 As at 1.72 Å
F ×2 at 0.0760 0.9350 0.0832; neighbours 1 As at 1.73 Å
F ×2 at 0.2785 0.7123 0.7589; neighbours 1 As at 1.73 Å
F ×2 at 0.4324 0.9434 0.7961; neighbours 1 As at 1.73 Å
F ×2 at 0.2632 0.6722 0.5862; neighbours 1 As at 1.73 Å
F ×2 at 0.1828 0.3109 0.7145; neighbours 1 As at 1.73 Å
F ×2 at 0.4216 0.9018 0.6235; neighbours 1 As at 1.72 Å
F ×2 at 0.1682 0.2032 0.5434; neighbours 1 As at 1.73 Å
F ×2 at 0.2160 0.5830 0.0706; neighbours 1 As at 1.73 Å
F ×2 at 0.3411 0.4334 0.6254; neighbours 1 As at 1.72 Å
F ×2 at 0.5525 0.7796 0.7067; neighbours 1 As at 1.72 Å
F ×2 at 0.3387 0.1518 0.6689; neighbours 1 As at 1.72 Å
F ×2 at 0.1710 0.1446 0.0617; neighbours 1 As at 1.72 Å
F ×2 at 0.5046 0.7261 0.4218; neighbours 1 As at 1.73 Å
F ×2 at 0.5116 0.3817 0.7500; neighbours 1 As at 1.72 Å
Volume 199.6 Å³ per formula unit, formation energy -396 kcal/mol

Na6Ca2Ti2Si3S3O24
Space group P1 (No. 1), 120 atoms in the conventional cell
Cell: a = 8.902 Å, b = 8.973 Å, c = 22.355 Å, α = 87.26 °, β = 89.40 °, γ = 61.33 °
Na: neighbours 5 to 8 O at 2.21–3.04 Å
Ca: neighbours 6 to 7 O at 2.16–3.11 Å
Ti: neighbours 5 to 6 O at 1.78–2.66 Å
Si: neighbours 4 O at 1.57–1.77 Å
S: neighbours 4 O at 1.44–1.51 Å
O: neighbours 0 to 1 Si at 1.57–1.77 Å, 0 to 2 Ca at 2.16–3.11 Å, 0 to 4 Na at 2.21–3.04 Å, 0 to 1 S at 1.44–1.51 Å, 0 to 1 Ti at 1.78–2.66 Å
Volume 521.6 Å³ per formula unit, formation energy -2352 kcal/mol

CaMg14V
Space group Amm2 (No. 38), 32 atoms in the conventional cell
Cell: a = 10.300 Å, b = 6.404 Å, c = 11.228 Å
Ca ×2 at 0.5000 0.5000 0.6716; neighbours 2 V at 3.20 Å, 10 Mg at 3.23 Å
Mg ×2 at 0.0000 0.5000 0.6650; neighbours 12 Mg at 3.12–3.26 Å
Mg ×2 at 0.0000 0.0000 0.6677; neighbours 12 Mg at 3.15–3.25 Å
Mg ×4 at 0.5000 0.7554 0.4230; neighbours 8 Mg at 3.12–3.27 Å, 2 V at 3.13–3.33 Å, 2 Ca at 3.23 Å
Mg ×4 at 0.0000 0.7460 0.4166; neighbours 12 Mg at 3.10–3.30 Å
Mg ×8 at 0.2488 0.7577 0.5824; neighbours 10 Mg at 3.10–3.31 Å, 1 V at 3.15 Å, 1 Ca at 3.23 Å
Mg ×4 at 0.2402 0.0000 0.3344; neighbours 11 Mg at 3.10–3.28 Å, 1 Ca at 3.24 Å
Mg ×4 at 0.2637 0.5000 0.3270; neighbours 1 V at 3.04 Å, 11 Mg at 3.12–3.31 Å
V ×2 at 0.5000 0.0000 0.6646; neighbours 10 Mg at 3.04–3.33 Å, 2 Ca at 3.20 Å
Volume 370.3 Å³ per formula unit, formation energy 36 kcal/mol

---

## Relaxed crystal structure (±3 kJ/mol per atom)

### Na9Mg2Ta10Si9P9O72
Space group P1 (No. 1), 111 atoms in the conventional cell
Cell: a = 8.755 Å, b = 8.769 Å, c = 22.043 Å, α = 89.98 °, β = 89.84 °, γ = 60.06 °
Na: neighbours 6 to 7 O at 2.22–2.94 Å
Mg: neighbours 6 O at 1.97–2.26 Å
Ta: neighbours 6 O at 1.87–2.09 Å
Si: neighbours 4 O at 1.55–1.67 Å
P: neighbours 4 O at 1.48–1.57 Å
O: neighbours 0 to 1 P at 1.48–1.57 Å, 0 to 1 Ta at 1.87–2.09 Å, 0 to 1 Si at 1.55–1.67 Å, 0 to 3 Na at 2.22–2.94 Å, 0 to 1 Mg at 1.97–2.26 Å
Volume 1466.5 Å³ per formula unit, formation energy -31085 kJ/mol